## Lowest-energy products of mixtures of solids, 0 K (calculated, from a machine-learned potential)

USe3 + Cr = CrUSe3
Formation energies (kJ/mol): USe3 -482.4; Cr 0.0; CrUSe3 -585.6.
ΔE = 1×(-585.6) − 1×(-482.4) − 1×(0.0) ≈ -103 ± 18 kJ/mol

K2Te + MgTe: no products of lower energy found

10 Cs2Te + RuTe2 = Ru + 4 Cs5Te3
Formation energies (kJ/mol): Cs2Te -354.57; RuTe2 -126.34; Ru 0.00; Cs5Te3 -930.23.
ΔE = 1×(0.00) + 4×(-930.23) − 10×(-354.57) − 1×(-126.34) ≈ -49 ± 120 kJ/mol

8 US3 + 9 Co2S3 = 17 CoS2 + CoU8S17
Formation energies (kJ/mol): US3 -549.10; Co2S3 -249.60; CoS2 -144.22; CoU8S17 -4356.09.
ΔE = 17×(-144.22) + 1×(-4356.09) − 8×(-549.10) − 9×(-249.60) ≈ -169 ± 90 kJ/mol

SnBr4 + SmBr3: no products of lower energy found

Fe2O3 + Ta2O5 = 2 FeTaO4
Formation energies (kJ/mol): Fe2O3 -830.3; Ta2O5 -2072.4; FeTaO4 -1462.9.
ΔE = 2×(-1462.9) − 1×(-830.3) − 1×(-2072.4) ≈ -23 ± 19 kJ/mol

7 P2S5 + 8 ZnS = P2S7 + 4 Zn2P3S9
Formation energies (kJ/mol): P2S5 -135; ZnS -202; P2S7 -152; Zn2P3S9 -640.
ΔE = 1×(-152) + 4×(-640) − 7×(-135) − 8×(-202) = -151 ± 90 kJ/mol

NiBr2 + CuBr2: no products of lower energy found

HoCl3 + TiCl4: no products of lower energy found

SiCl4 + Rh: no products of lower energy found